Crystal structures (computed, ±0.05 eV/atom)

### Mg2CeLu
Space group Fm-3m (No. 225), 16 atoms in the conventional cell
Cell: a = 7.584 Å
Ce ×4 at 0.0000 0.0000 0.0000; neighbours 8 Mg at 3.28 Å, 6 Lu at 3.79 Å
Lu ×4 at 0.5000 0.0000 0.0000; neighbours 8 Mg at 3.28 Å, 6 Ce at 3.79 Å
Mg ×8 at 0.7500 0.7500 0.7500; neighbours 4 Lu at 3.28 Å, 4 Ce at 3.28 Å
Volume 109.0 Å³ per formula unit, formation energy -0.095 eV/atom

---

### Li2Ca3N6
Space group Cmcm (No. 63), 44 atoms in the conventional cell
Cell: a = 13.759 Å, b = 8.176 Å, c = 4.834 Å
Li ×8 at 0.1588 0.0000 0.5000; neighbours 4 N at 2.06–2.11 Å
Ca ×8 at 0.6639 0.1585 0.7500; neighbours 9 N at 2.36–3.02 Å
Ca ×4 at 0.0000 0.2000 0.7500; neighbours 8 N at 2.32–2.64 Å
N ×8 at 0.7372 0.8940 0.7500; neighbours 1 N at 1.33 Å, 2 Li at 2.06 Å, 4 Ca at 2.36–2.65 Å
N ×8 at 0.9525 0.0996 0.2500; neighbours 1 N at 1.31 Å, 2 Li at 2.11 Å, 4 Ca at 2.54–2.64 Å
N ×8 at 0.8540 0.6580 0.2500; neighbours 1 N at 1.33 Å, 5 Ca at 2.32–3.02 Å
Volume 136.0 Å³ per formula unit, formation energy -0.403 eV/atom

---

### Bi3As
Space group R-3m (No. 166), 24 atoms in the conventional cell
Cell: a = 8.647 Å, c = 12.037 Å
Bi ×18 at 0.8399 0.6798 0.4001; neighbours 1 As at 2.80 Å, 4 Bi at 3.05–3.40 Å
As ×6 at 0.3333 0.6667 0.3867; neighbours 3 Bi at 2.80 Å
Volume 129.9 Å³ per formula unit, formation energy 0.060 eV/atom

---

### CN2SOF2
Space group P-1 (No. 2), 168 atoms in the conventional cell
Cell: a = 11.203 Å, b = 13.225 Å, c = 16.979 Å, α = 109.09 °, β = 105.39 °, γ = 97.92 °
C: neighbours 3 N at 1.33–1.39 Å
S: neighbours 1 O at 1.40 Å, 1 N at 1.48–1.49 Å, 2 F at 1.52 Å
N: neighbours 1 to 2 C at 1.33–1.39 Å, 0 to 1 S at 1.48–1.49 Å
O: neighbours 1 S at 1.40 Å
F: neighbours 1 S at 1.52 Å
Volume 92.6 Å³ per formula unit, formation energy -0.623 eV/atom